# Relaxed crystal structures (computed, machine-learned potential, ±1.5 kcal/mol per atom)

Li4Co2MnO7
Space group Cm (No. 8), 56 atoms in the conventional cell
Cell: a = 9.565 Å, b = 2.815 Å, c = 17.205 Å, β = 95.75 °
Li ×2 at 0.2128 0.5000 0.9276; neighbours 6 O at 1.99–2.19 Å
Li ×2 at 0.1471 0.0000 0.7820; neighbours 6 O at 2.00–2.31 Å
Li ×2 at 0.0699 0.5000 0.6314; neighbours 6 O at 1.92–2.18 Å
Li ×2 at 0.0084 0.0000 0.4892; neighbours 6 O at 1.99–2.31 Å
Li ×2 at 0.4178 0.0000 0.3639; neighbours 6 O at 2.00–2.29 Å
Li ×2 at 0.3559 0.5000 0.2229; neighbours 6 O at 1.92–2.21 Å
Li ×2 at 0.2882 0.0000 0.0813; neighbours 6 O at 2.00–2.15 Å
Li ×2 at 0.2151 0.5000 0.4274; neighbours 6 O at 2.00–2.09 Å
Mn ×2 at 0.0005 0.0000 0.0042; neighbours 6 O at 1.89–1.93 Å, 2 Mn at 2.81 Å
Mn ×2 at 0.3586 0.5000 0.7104; neighbours 6 O at 1.89–1.93 Å, 2 Mn at 2.81 Å
Co ×2 at 0.4292 0.0000 0.8573; neighbours 6 O at 2.03–2.15 Å
Co ×2 at 0.2899 0.0000 0.5649; neighbours 6 O at 1.79–2.04 Å
Co ×2 at 0.1367 0.0000 0.2893; neighbours 6 O at 1.78–2.01 Å
Co ×2 at 0.0707 0.5000 0.1464; neighbours 6 O at 1.87–1.96 Å
O ×2 at 0.1282 0.5000 0.0403; neighbours 2 Mn at 1.93 Å, 1 Co at 1.96 Å, 3 Li at 2.15–2.17 Å
O ×2 at 0.0677 0.0000 0.9047; neighbours 1 Mn at 1.89 Å, 3 Li at 1.99–2.31 Å, 2 Co at 2.05 Å
O ×2 at 0.4885 0.0000 0.7415; neighbours 2 Mn at 1.92 Å, 3 Li at 2.12 Å, 1 Co at 2.13 Å
O ×2 at 0.4172 0.5000 0.6089; neighbours 1 Mn at 1.89 Å, 2 Co at 1.96 Å, 3 Li at 2.04–2.31 Å
O ×2 at 0.3602 0.0000 0.4722; neighbours 1 Co at 1.79 Å, 5 Li at 2.00–2.07 Å
O ×2 at 0.2626 0.5000 0.3167; neighbours 2 Co at 1.88 Å, 4 Li at 1.92–2.15 Å
O ×2 at 0.1952 0.0000 0.1805; neighbours 3 Co at 1.90–2.01 Å, 3 Li at 2.00–2.16 Å
O ×2 at 0.2907 0.5000 0.8121; neighbours 1 Mn at 1.93 Å, 3 Li at 2.00–2.19 Å, 2 Co at 2.03 Å
O ×2 at 0.2322 0.0000 0.6761; neighbours 2 Mn at 1.91 Å, 1 Co at 2.04 Å, 3 Li at 2.07–2.18 Å
O ×2 at 0.1645 0.5000 0.5378; neighbours 2 Co at 1.88 Å, 4 Li at 1.92–2.16 Å
O ×2 at 0.0675 0.0000 0.3813; neighbours 1 Co at 1.78 Å, 5 Li at 1.99–2.09 Å
O ×2 at 0.0117 0.5000 0.2468; neighbours 3 Co at 1.87–1.94 Å, 3 Li at 2.06–2.29 Å
O ×2 at 0.4425 0.5000 0.1083; neighbours 1 Mn at 1.93 Å, 2 Co at 1.94 Å, 3 Li at 2.06–2.21 Å
O ×2 at 0.3707 0.0000 0.9745; neighbours 2 Mn at 1.91 Å, 3 Li at 2.07–2.16 Å, 1 Co at 2.15 Å
Volume 115.2 Å³ per formula unit, formation energy -596 kcal/mol

LiTi3VO8
Space group R-3m (No. 166), 39 atoms in the conventional cell
Cell: a = 5.906 Å, c = 14.455 Å
Li ×3 at 0.3333 0.6667 0.1667; neighbours 6 O at 2.17 Å
Ti ×9 at 0.0000 0.5000 0.0000; neighbours 6 O at 1.95–1.97 Å
V ×3 at 0.6667 0.3333 0.3333; neighbours 6 O at 2.03 Å
O ×6 at 0.3333 0.6667 0.4011; neighbours 3 Ti at 1.97 Å
O ×18 at 0.6546 0.8273 0.0691; neighbours 2 Ti at 1.95 Å, 1 V at 2.03 Å, 1 Li at 2.17 Å
Volume 145.5 Å³ per formula unit, formation energy -879 kcal/mol
Same arrangement of atoms: MgCo3MnO8, MgCoMn3O8, LiCo3NiO8, MgMn3CrO8

Hg2TlBi
Space group Fm-3m (No. 225), 16 atoms in the conventional cell
Cell: a = 7.510 Å
Tl ×4 at 0.5000 0.5000 0.0000; neighbours 8 Hg at 3.25 Å
Hg ×8 at 0.2500 0.2500 0.7500; neighbours 4 Bi at 3.25 Å, 4 Tl at 3.25 Å
Bi ×4 at 0.5000 0.0000 0.0000; neighbours 8 Hg at 3.25 Å
Volume 105.9 Å³ per formula unit, formation energy 1 kcal/mol

SrNi2Ge
Space group P6_3/mmc (No. 194), 8 atoms in the conventional cell
Cell: a = 4.112 Å, c = 10.435 Å
Sr ×2 at 0.6667 0.3333 0.7500; neighbours 8 Ni at 2.97–3.27 Å, 6 Ge at 3.53 Å, 6 Sr at 4.11 Å
Ni ×4 at 0.6667 0.3333 0.0342; neighbours 3 Ge at 2.40 Å, 3 Ni at 2.48 Å, 4 Sr at 2.97–3.27 Å
Ge ×2 at 0.0000 0.0000 0.5000; neighbours 6 Ni at 2.40 Å, 6 Sr at 3.53 Å
Volume 76.4 Å³ per formula unit, formation energy -40 kcal/mol

LiRuN2
Space group I-42d (No. 122), 16 atoms in the conventional cell
Cell: a = 4.603 Å, c = 8.870 Å
Li ×4 at 0.0000 0.5000 0.7500; neighbours 4 N at 2.08 Å
Ru ×4 at 0.5000 0.0000 0.7500; neighbours 4 N at 1.87 Å
N ×8 at 0.7115 0.2500 0.6250; neighbours 2 Ru at 1.87 Å, 2 Li at 2.08 Å
Volume 47.0 Å³ per formula unit, formation energy 19 kcal/mol
Same arrangement of atoms: MnSiAs2, LiReN2, ZnSiP2, AgInSe2

Pu3Al
Space group Pm-3m (No. 221), 4 atoms in the conventional cell
Cell: a = 4.583 Å
Pu ×3 at 0.0000 0.0000 0.5000; neighbours 4 Al at 3.24 Å, 14 Pu at 3.24–4.58 Å
Al ×1 at 0.5000 0.5000 0.5000; neighbours 12 Pu at 3.24 Å
Volume 96.3 Å³ per formula unit, formation energy -22 kcal/mol
Same arrangement of atoms: Ho3Ga, Hf3Au, LiLa3, LiCe3


# Relaxed crystal structures (±0.7 kcal/mol per atom)

### Ca2Mn2B4O13
Space group Pmc2_1 (No. 26), 84 atoms in the conventional cell
Cell: a = 8.682 Å, b = 11.855 Å, c = 8.695 Å
Ca ×4 at 0.7369 0.3664 0.7530; neighbours 8 O at 2.27–2.50 Å
Ca ×4 at 0.7326 0.1451 0.2334; neighbours 8 O at 2.32–2.53 Å
Mn ×2 at 0.5000 0.2481 0.5054; neighbours 6 O at 1.73–2.16 Å
Mn ×2 at 0.5000 0.2429 0.9412; neighbours 5 O at 1.79–1.87 Å, 2 Mn at 2.76–2.79 Å
Mn ×2 at 0.5000 0.4769 0.9782; neighbours 6 O at 1.73–2.66 Å, 1 Mn at 2.79 Å
Mn ×2 at 0.5000 0.0171 0.0179; neighbours 6 O at 1.74–2.67 Å, 1 Mn at 2.76 Å
B ×2 at 0.0000 0.5130 0.7833; neighbours 4 O at 1.41–1.52 Å
B ×2 at 0.0000 0.9879 0.2256; neighbours 4 O at 1.42–1.52 Å
B ×2 at 0.0000 0.7020 0.7718; neighbours 4 O at 1.41–1.51 Å
B ×2 at 0.0000 0.7980 0.2356; neighbours 4 O at 1.41–1.51 Å
B ×4 at 0.7885 0.6096 0.9114; neighbours 3 O at 1.36–1.39 Å
B ×4 at 0.7897 0.8906 0.0958; neighbours 3 O at 1.36–1.39 Å
O ×2 at 0.0000 0.4013 0.6976; neighbours 1 O at 1.51 Å, 1 B at 1.52 Å, 2 Ca at 2.37 Å
O ×2 at 0.0000 0.1002 0.3092; neighbours 1 O at 1.51 Å, 1 B at 1.52 Å, 2 Ca at 2.47 Å
O ×2 at 0.0000 0.8118 0.6840; neighbours 1 O at 1.51 Å, 1 B at 1.51 Å, 2 Ca at 2.42 Å
O ×2 at 0.0000 0.6871 0.3223; neighbours 1 O at 1.51 Å, 1 B at 1.51 Å, 2 Ca at 2.45 Å
O ×2 at 0.0000 0.6045 0.6788; neighbours 2 B at 1.41 Å
O ×2 at 0.0000 0.8955 0.3288; neighbours 2 B at 1.41 Å
O ×4 at 0.8596 0.5106 0.8787; neighbours 2 B at 1.36–1.47 Å, 1 Ca at 2.29 Å
O ×4 at 0.8586 0.9902 0.1302; neighbours 2 B at 1.36–1.48 Å, 1 Ca at 2.32 Å
O ×4 at 0.8542 0.7075 0.8628; neighbours 2 B at 1.36–1.49 Å, 1 Ca at 2.33 Å
O ×4 at 0.8551 0.7924 0.1436; neighbours 2 B at 1.36–1.49 Å, 1 Ca at 2.35 Å
O ×4 at 0.6539 0.6088 0.9982; neighbours 1 B at 1.39 Å, 2 Mn at 2.06–2.16 Å, 1 Ca at 2.35 Å
O ×4 at 0.6542 0.8896 0.0100; neighbours 1 B at 1.39 Å, 2 Mn at 2.02–2.11 Å, 1 Ca at 2.53 Å
O ×2 at 0.5000 0.2587 0.7362; neighbours 2 Mn at 1.79–2.01 Å, 2 Ca at 2.43 Å
O ×2 at 0.5000 0.2406 0.3064; neighbours 1 Mn at 1.73 Å, 2 Ca at 2.40 Å
O ×2 at 0.5000 0.4844 0.7795; neighbours 2 Mn at 1.73–2.66 Å, 2 Ca at 2.50 Å
O ×2 at 0.5000 0.0315 0.2175; neighbours 2 Mn at 1.74–2.67 Å, 2 Ca at 2.43 Å
O ×4 at 0.6360 0.3587 0.9941; neighbours 2 Mn at 1.84–1.87 Å, 1 Ca at 2.27 Å
O ×4 at 0.6388 0.1286 0.9793; neighbours 2 Mn at 1.82–1.84 Å, 1 Ca at 2.36 Å
Volume 223.7 Å³ per formula unit, formation energy -1151 kcal/mol

### Li5Ni3Sn2O10
Space group P1 (No. 1), 20 atoms in the conventional cell
Cell: a = 5.086 Å, b = 5.801 Å, c = 7.716 Å, α = 111.80 °, β = 90.02 °, γ = 115.58 °
Li ×1 at 0.1806 0.8792 0.4305; neighbours 5 O at 1.98–2.27 Å
Li ×1 at 0.3944 0.2819 0.8045; neighbours 6 O at 2.05–2.32 Å
Li ×1 at 0.9975 0.4950 0.4924; neighbours 6 O at 2.04–2.15 Å
Li ×1 at 0.6716 0.7347 0.2166; neighbours 5 O at 1.91–2.45 Å
Li ×1 at 0.8048 0.1384 0.5802; neighbours 5 O at 1.98–2.33 Å
Ni ×1 at 0.9921 0.4907 0.9972; neighbours 6 O at 2.08–2.17 Å
Ni ×1 at 0.1975 0.9009 0.8952; neighbours 6 O at 1.88–2.10 Å
Ni ×1 at 0.7904 0.0888 0.1037; neighbours 6 O at 2.03–2.12 Å
Sn ×1 at 0.6062 0.7092 0.7036; neighbours 6 O at 2.04–2.09 Å
Sn ×1 at 0.3899 0.2933 0.2952; neighbours 6 O at 2.02–2.08 Å
O ×1 at 0.7683 0.6993 0.9451; neighbours 1 Sn at 2.07 Å, 3 Ni at 2.08–2.11 Å, 2 Li at 2.11–2.17 Å
O ×1 at 0.6335 0.0954 0.8523; neighbours 1 Sn at 2.04 Å, 2 Li at 2.05–2.33 Å, 3 Ni at 2.08–2.12 Å
O ×1 at 0.4434 0.6922 0.4519; neighbours 2 Sn at 2.06 Å, 4 Li at 2.09–2.25 Å
O ×1 at 0.9764 0.1120 0.3468; neighbours 4 Li at 1.91–2.27 Å, 1 Sn at 2.02 Å, 1 Ni at 2.03 Å
O ×1 at 0.1794 0.5414 0.7616; neighbours 2 Ni at 1.91–2.11 Å, 1 Sn at 2.09 Å, 3 Li at 2.15–2.32 Å
O ×1 at 0.8164 0.4798 0.2429; neighbours 3 Li at 1.98–2.17 Å, 2 Ni at 2.06–2.11 Å, 1 Sn at 2.08 Å
O ×1 at 0.0378 0.8895 0.6712; neighbours 1 Ni at 1.88 Å, 3 Li at 1.98–2.11 Å, 1 Sn at 2.05 Å
O ×1 at 0.5575 0.3119 0.5447; neighbours 4 Li at 1.99–2.23 Å, 2 Sn at 2.05–2.07 Å
O ×1 at 0.3517 0.9033 0.1230; neighbours 3 Ni at 1.92–2.12 Å, 1 Sn at 2.08 Å, 1 Li at 2.45 Å
O ×1 at 0.2106 0.2631 0.0416; neighbours 3 Ni at 1.95–2.17 Å, 1 Li at 2.07 Å, 1 Sn at 2.07 Å
Volume 187.1 Å³ per formula unit, formation energy -820 kcal/mol